Crystal structures (computed, from a machine-learned potential, ±1.2 kcal/mol per atom)

### Na3Ca2BiO6
Space group Fddd (No. 70), 96 atoms in the conventional cell, origin choice 2
Cell: a = 6.674 Å, b = 9.565 Å, c = 19.854 Å
Na ×16 at 0.1250 0.6250 0.9617
Na ×8 at 0.8750 0.8750 0.3750
Ca ×16 at 0.1250 0.1250 0.9556
Bi ×8 at 0.1250 0.1250 0.1250
O ×32 at 0.4018 0.6212 0.0486
O ×16 at 0.3750 0.5959 0.8750
Volume 158.4 Å³ per formula unit, formation energy -600 kcal/mol

---

### Mn3Ta2O8
Space group I4_1/a (No. 88), 104 atoms in the conventional cell, origin choice 2
Cell: a = 11.211 Å, c = 9.784 Å
Ta ×16 at 0.4233 0.0561 0.1299
Mn ×4 at 0.5000 0.7500 0.1250
Mn ×4 at 0.0000 0.2500 0.1250
Mn ×16 at 0.3797 0.0447 0.5931
O ×16 at 0.3174 0.9631 0.2436
O ×16 at 0.6977 0.8093 0.4993
O ×16 at 0.4626 0.8965 0.0187
O ×16 at 0.3710 0.7018 0.7869
Volume 153.7 Å³ per formula unit, formation energy -793 kcal/mol

---

### NaYb3
Space group P6_3/mmc (No. 194), 8 atoms in the conventional cell
Cell: a = 7.719 Å, c = 6.278 Å
Na ×2 at 0.6667 0.3333 0.2500
Yb ×6 at 0.8344 0.1656 0.7500
Volume 162.0 Å³ per formula unit, formation energy 7 kcal/mol

---

### KSrCeBiO6
Space group F-43m (No. 216), 40 atoms in the conventional cell
Cell: a = 8.502 Å
K ×4 at 0.5000 0.5000 0.0000
Sr ×4 at 0.5000 0.5000 0.5000
Ce ×4 at 0.7500 0.7500 0.7500
Bi ×4 at 0.7500 0.7500 0.2500
O ×24 at 0.9930 0.2500 0.7500
Volume 153.6 Å³ per formula unit, formation energy -553 kcal/mol

---

### Ti4Cr2Ge5
Space group C2/m (No. 12), 44 atoms in the conventional cell
Cell: a = 9.744 Å, b = 15.501 Å, c = 5.218 Å, β = 121.64 °
Ti ×4 at 0.7500 0.2500 0.5000
Ti ×8 at 0.2832 0.0903 0.7820
Ti ×4 at 0.0006 0.0000 0.2562
Cr ×4 at 0.0000 0.3497 0.5000
Cr ×4 at 0.2500 0.2500 0.0000
Ge ×4 at 0.5000 0.2137 0.0000
Ge ×4 at 0.0025 0.5000 0.7381
Ge ×4 at 0.0000 0.1735 0.5000
Ge ×8 at 0.3012 0.3923 0.8082
Volume 167.8 Å³ per formula unit, formation energy -95 kcal/mol

---

### KCu4AsS4
Space group P2_1 (No. 4), 20 atoms in the conventional cell
Cell: a = 6.540 Å, b = 6.373 Å, c = 9.517 Å, β = 103.38 °
K ×2 at 0.1792 0.0206 0.6361
Cu ×2 at 0.4805 0.1640 0.0100
Cu ×2 at 0.7928 0.3815 0.9434
Cu ×2 at 0.1335 0.5318 0.8885
Cu ×2 at 0.4254 0.9082 0.3743
As ×2 at 0.2981 0.3916 0.2504
S ×2 at 0.4362 0.4013 0.8390
S ×2 at 0.3316 0.5887 0.4505
S ×2 at 0.1153 0.1237 0.3101
S ×2 at 0.0347 0.5807 0.1041
Volume 192.9 Å³ per formula unit, formation energy -119 kcal/mol

---

### AgBr
Space group Fm-3m (No. 225), 8 atoms in the conventional cell
Cell: a = 5.717 Å
Ag ×4 at 0.0000 0.0000 0.0000
Br ×4 at 0.5000 0.0000 0.0000
Volume 46.7 Å³ per formula unit, formation energy -22 kcal/mol

---

### MgSi2
Space group C2/m (No. 12), 6 atoms in the conventional cell
Cell: a = 9.670 Å, b = 3.348 Å, c = 3.348 Å, β = 109.43 °
Mg ×2 at 0.0000 0.0000 0.0000
Si ×4 at 0.3004 0.0000 0.2993
Volume 51.1 Å³ per formula unit, formation energy 17 kcal/mol

ZnSnP14
Space group Pnma (No. 62), 64 atoms in the conventional cell
Cell: a = 12.508 Å, b = 9.769 Å, c = 10.447 Å
Zn ×4 at 0.6774 0.2500 0.9976; neighbours 4 P at 2.40–2.47 Å
Sn ×4 at 0.8224 0.2500 0.4073; neighbours 4 P at 2.66–2.97 Å
P ×4 at 0.5291 0.2500 0.1534; neighbours 2 P at 2.20 Å, 1 Zn at 2.47 Å, 1 Sn at 2.66 Å
P ×4 at 0.9435 0.2500 0.7781; neighbours 3 P at 2.21–2.24 Å
P ×4 at 0.5891 0.2500 0.5975; neighbours 3 P at 2.21–2.24 Å
P ×4 at 0.8213 0.2500 0.1502; neighbours 2 P at 2.19 Å, 1 Zn at 2.40 Å, 1 Sn at 2.69 Å
P ×8 at 0.9716 0.0771 0.6457; neighbours 3 P at 2.19–2.21 Å
P ×8 at 0.5664 0.0829 0.2876; neighbours 3 P at 2.20–2.28 Å
P ×8 at 0.9199 0.0791 0.0828; neighbours 3 P at 2.19–2.28 Å
P ×8 at 0.6861 0.0776 0.6693; neighbours 3 P at 2.19–2.22 Å
P ×8 at 0.6449 0.0490 0.8711; neighbours 2 P at 2.19 Å, 1 Zn at 2.40 Å, 1 Sn at 2.97 Å
Volume 319.1 Å³ per formula unit, formation energy -32 kcal/mol

B
Space group I4/mmm (No. 139), 24 atoms in the conventional cell
Cell: a = 5.529 Å, c = 6.508 Å
B ×8 at 0.0000 0.3508 0.5000; neighbours 5 B at 1.65–1.73 Å
B ×16 at 0.8327 0.1673 0.6628; neighbours 5 B at 1.72–1.85 Å
Volume 8.3 Å³ per formula unit, formation energy 7 kcal/mol

Li2CrF4
Space group Pm (No. 6), 28 atoms in the conventional cell
Cell: a = 8.638 Å, b = 3.963 Å, c = 8.664 Å, β = 93.42 °
Li ×1 at 0.3817 0.5000 0.9161; neighbours 5 F at 1.79–2.00 Å
Li ×1 at 0.5879 0.0000 0.8888; neighbours 5 F at 1.86–2.13 Å
Li ×1 at 0.1587 0.5000 0.6176; neighbours 5 F at 1.89–2.04 Å
Li ×1 at 0.8857 0.0000 0.6454; neighbours 6 F at 1.92–2.23 Å
Li ×1 at 0.0865 0.0000 0.3934; neighbours 5 F at 1.94–2.05 Å
Li ×1 at 0.8689 0.5000 0.3944; neighbours 6 F at 1.95–2.14 Å
Li ×1 at 0.6266 0.0000 0.3334; neighbours 5 F at 1.96–2.02 Å
Li ×1 at 0.6178 0.5000 0.1144; neighbours 6 F at 1.88–2.09 Å
Cr ×1 at 0.1437 0.0000 0.8876; neighbours 6 F at 1.97–2.39 Å
Cr ×1 at 0.6103 0.5000 0.6253; neighbours 6 F at 1.99–2.39 Å
Cr ×1 at 0.3546 0.5000 0.3387; neighbours 6 F at 1.94–2.41 Å
Cr ×1 at 0.8838 0.0000 0.1191; neighbours 6 F at 1.93–2.38 Å
F ×1 at 0.9147 0.0000 0.8664; neighbours 1 Li at 1.92 Å, 2 Cr at 1.98–2.22 Å
F ×1 at 0.3720 0.0000 0.8816; neighbours 3 Li at 1.86–2.00 Å, 1 Cr at 1.97 Å
F ×1 at 0.1640 0.5000 0.8507; neighbours 2 Li at 1.93–2.02 Å, 2 Cr at 2.02 Å
F ×1 at 0.5955 0.5000 0.8875; neighbours 4 Li at 1.88–1.98 Å, 1 Cr at 2.28 Å
F ×1 at 0.1041 0.0000 0.6180; neighbours 4 Li at 1.92–2.04 Å, 1 Cr at 2.34 Å
F ×1 at 0.6277 0.0000 0.6484; neighbours 2 Cr at 2.00 Å, 2 Li at 2.13–2.23 Å
F ×1 at 0.8398 0.5000 0.6156; neighbours 3 Li at 1.95–2.03 Å, 1 Cr at 1.99 Å
F ×1 at 0.3794 0.5000 0.5780; neighbours 1 Li at 1.96 Å, 2 Cr at 2.01–2.07 Å
F ×1 at 0.6338 0.5000 0.3521; neighbours 4 Li at 1.99–2.06 Å, 2 Cr at 2.39–2.41 Å
F ×1 at 0.0993 0.5000 0.4045; neighbours 4 Li at 1.89–1.99 Å, 1 Cr at 2.31 Å
F ×1 at 0.3951 0.0000 0.3533; neighbours 2 Cr at 2.01 Å, 1 Li at 2.02 Å
F ×1 at 0.8566 0.0000 0.3911; neighbours 5 Li at 1.98–2.20 Å, 1 Cr at 2.38 Å
F ×1 at 0.4011 0.5000 0.1225; neighbours 2 Li at 1.79–1.88 Å, 1 Cr at 1.94 Å
F ×1 at 0.8589 0.5000 0.1473; neighbours 2 Cr at 2.01 Å, 2 Li at 2.09–2.14 Å
F ×1 at 0.6518 0.0000 0.1096; neighbours 4 Li at 1.96–2.00 Å, 1 Cr at 2.00 Å
F ×1 at 0.1065 0.0000 0.1587; neighbours 2 Cr at 1.93–2.39 Å, 1 Li at 2.05 Å
Volume 74.0 Å³ per formula unit, formation energy -470 kcal/mol

Mg14CrCd
Space group P-6m2 (No. 187), 16 atoms in the conventional cell
Cell: a = 6.295 Å, c = 10.148 Å
Mg ×3 at 0.0000 0.5000 0.0000; neighbours 10 Mg at 3.11–3.15 Å, 2 Cr at 3.15 Å
Mg ×3 at 0.9988 0.4994 0.5000; neighbours 10 Mg at 3.12–3.16 Å, 2 Cd at 3.15 Å
Mg ×6 at 0.1637 0.8363 0.2472; neighbours 1 Cr at 3.08 Å, 10 Mg at 3.09–3.20 Å, 1 Cd at 3.13 Å
Mg ×2 at 0.6667 0.3333 0.2497; neighbours 12 Mg at 3.12–3.15 Å
Cr ×1 at 0.0000 0.0000 0.0000; neighbours 12 Mg at 3.08–3.15 Å
Cd ×1 at 0.0000 0.0000 0.5000; neighbours 12 Mg at 3.13–3.15 Å
Volume 348.2 Å³ per formula unit, formation energy 18 kcal/mol
Same arrangement of atoms: Mg14NiSn, NaMg14Ni, SrMg14Zn, Mg14CrSb

Ca4MnFe3Si10O30
Space group P1 (No. 1), 48 atoms in the conventional cell
Cell: a = 6.525 Å, b = 7.412 Å, c = 11.566 Å, α = 102.58 °, β = 92.93 °, γ = 93.45 °
Ca ×1 at 0.8225 0.2318 0.0473; neighbours 8 O at 2.14–3.11 Å
Ca ×1 at 0.1771 0.7549 0.9554; neighbours 8 O at 2.15–3.07 Å
Ca ×1 at 0.6903 0.7747 0.4880; neighbours 8 O at 2.33–2.71 Å
Ca ×1 at 0.3147 0.2311 0.5100; neighbours 8 O at 2.33–2.77 Å
Mn ×1 at 0.9274 0.4105 0.3588; neighbours 6 O at 1.84–2.22 Å
Fe ×1 at 0.8352 0.9427 0.7706; neighbours 6 O at 1.87–2.23 Å
Fe ×1 at 0.1605 0.0532 0.2285; neighbours 6 O at 1.88–2.31 Å
Fe ×1 at 0.0750 0.5949 0.6437; neighbours 6 O at 1.88–2.19 Å
Si ×1 at 0.7987 0.1906 0.5547; neighbours 4 O at 1.59–1.65 Å
Si ×1 at 0.2039 0.8162 0.4451; neighbours 4 O at 1.59–1.66 Å
Si ×1 at 0.5847 0.5303 0.6880; neighbours 4 O at 1.59–1.66 Å
Si ×1 at 0.4150 0.4750 0.3115; neighbours 4 O at 1.59–1.66 Å
Si ×1 at 0.6646 0.7068 0.9483; neighbours 4 O at 1.55–1.68 Å
Si ×1 at 0.3361 0.2912 0.0519; neighbours 4 O at 1.55–1.68 Å
Si ×1 at 0.8761 0.6771 0.1688; neighbours 4 O at 1.60–1.65 Å
Si ×1 at 0.1200 0.3173 0.8326; neighbours 4 O at 1.60–1.65 Å
Si ×1 at 0.6688 0.0187 0.2854; neighbours 4 O at 1.57–1.68 Å
Si ×1 at 0.3317 0.9795 0.7125; neighbours 4 O at 1.57–1.67 Å
O ×1 at 0.6345 0.4569 0.3822; neighbours 1 Si at 1.64 Å, 1 Mn at 1.98 Å, 1 Ca at 2.40 Å
O ×1 at 0.3668 0.5457 0.6164; neighbours 1 Si at 1.63 Å, 1 Fe at 1.99 Å, 1 Ca at 2.38 Å
O ×1 at 0.8578 0.1399 0.2472; neighbours 1 Si at 1.62 Å, 1 Fe at 2.12 Å, 1 Mn at 2.14 Å, 1 Ca at 2.55 Å
O ×1 at 0.1416 0.8491 0.7446; neighbours 1 Si at 1.63 Å, 2 Fe at 2.00–2.17 Å, 1 Ca at 2.68 Å
O ×1 at 0.9699 0.3351 0.5182; neighbours 1 Si at 1.64 Å, 1 Mn at 2.05 Å, 1 Fe at 2.19 Å, 1 Ca at 2.42 Å
O ×1 at 0.0298 0.6781 0.4814; neighbours 1 Si at 1.62 Å, 1 Fe at 2.11 Å, 1 Mn at 2.22 Å, 1 Ca at 2.37 Å
O ×1 at 0.7746 0.6601 0.6549; neighbours 1 Si at 1.63 Å, 2 Fe at 2.05–2.23 Å, 1 Ca at 2.33 Å
O ×1 at 0.2210 0.3485 0.3453; neighbours 1 Si at 1.64 Å, 1 Mn at 2.00 Å, 1 Fe at 2.31 Å, 1 Ca at 2.33 Å
O ×1 at 0.6300 0.3128 0.6289; neighbours 2 Si at 1.63–1.66 Å, 1 Ca at 2.38 Å
O ×1 at 0.3715 0.6928 0.3702; neighbours 2 Si at 1.63–1.66 Å, 1 Ca at 2.40 Å
O ×1 at 0.8740 0.0314 0.6153; neighbours 1 Si at 1.59 Å, 1 Fe at 2.06 Å, 1 Ca at 2.36 Å
O ×1 at 0.1285 0.9779 0.3865; neighbours 1 Si at 1.59 Å, 1 Fe at 2.04 Å, 1 Ca at 2.33 Å
O ×1 at 0.7824 0.5822 0.0337; neighbours 2 Si at 1.64–1.68 Å, 2 Ca at 2.66–3.07 Å
O ×1 at 0.2163 0.4153 0.9670; neighbours 2 Si at 1.64–1.68 Å, 2 Ca at 2.58–3.11 Å
O ×1 at 0.9301 0.5003 0.2223; neighbours 1 Si at 1.62 Å, 1 Mn at 1.84 Å, 1 Ca at 2.55 Å
O ×1 at 0.0615 0.4897 0.7773; neighbours 1 Si at 1.61 Å, 1 Fe at 1.88 Å, 1 Ca at 2.56 Å
O ×1 at 0.5482 0.9344 0.7588; neighbours 1 Si at 1.57 Å, 1 Fe at 1.87 Å
O ×1 at 0.4489 0.0651 0.2444; neighbours 1 Si at 1.57 Å, 1 Fe at 1.88 Å
O ×1 at 0.5705 0.5561 0.8278; neighbours 2 Si at 1.59–1.65 Å
O ×1 at 0.4274 0.4450 0.1717; neighbours 2 Si at 1.59–1.65 Å
O ×1 at 0.4945 0.8096 0.0192; neighbours 1 Si at 1.55 Å, 1 Ca at 2.15 Å
O ×1 at 0.5070 0.1906 0.9811; neighbours 1 Si at 1.55 Å, 1 Ca at 2.14 Å
O ×1 at 0.7248 0.8006 0.2601; neighbours 2 Si at 1.65 Å, 1 Ca at 2.70 Å
O ×1 at 0.2729 0.1953 0.7417; neighbours 2 Si at 1.63 Å, 1 Ca at 2.77 Å
O ×1 at 0.8479 0.8392 0.9112; neighbours 1 Si at 1.63 Å, 1 Fe at 1.94 Å, 2 Ca at 2.34–3.01 Å
O ×1 at 0.1554 0.1563 0.0887; neighbours 1 Si at 1.63 Å, 1 Fe at 1.93 Å, 2 Ca at 2.33–3.05 Å
O ×1 at 0.9301 0.1843 0.8544; neighbours 1 Si at 1.60 Å, 1 Fe at 1.89 Å, 1 Ca at 2.33 Å
O ×1 at 0.0716 0.8062 0.1493; neighbours 1 Si at 1.60 Å, 1 Fe at 1.90 Å, 1 Ca at 2.34 Å
O ×1 at 0.6644 0.0733 0.4340; neighbours 2 Si at 1.65–1.68 Å, 2 Ca at 2.44–2.72 Å
O ×1 at 0.3435 0.9320 0.5649; neighbours 2 Si at 1.66–1.67 Å, 2 Ca at 2.45–2.71 Å
Volume 543.7 Å³ per formula unit, formation energy -3256 kcal/mol

Mg14CrCd
Space group Amm2 (No. 38), 32 atoms in the conventional cell
Cell: a = 10.140 Å, b = 6.307 Å, c = 10.902 Å
Mg ×2 at 0.0000 0.5000 0.6662; neighbours 12 Mg at 3.14–3.18 Å
Mg ×2 at 0.0000 0.0000 0.6660; neighbours 12 Mg at 3.13–3.20 Å
Mg ×4 at 0.5000 0.2513 0.9140; neighbours 8 Mg at 3.08–3.17 Å, 2 Cr at 3.11–3.19 Å, 2 Cd at 3.13–3.17 Å
Mg ×4 at 0.0000 0.2506 0.9176; neighbours 12 Mg at 3.13–3.20 Å
Mg ×8 at 0.2591 0.2475 0.0853; neighbours 1 Cr at 3.04 Å, 1 Cd at 3.05 Å, 10 Mg at 3.08–3.20 Å
Mg ×4 at 0.2532 0.5000 0.8314; neighbours 1 Cr at 3.07 Å, 11 Mg at 3.09–3.19 Å
Mg ×4 at 0.2510 0.0000 0.8333; neighbours 11 Mg at 3.11–3.16 Å, 1 Cd at 3.11 Å
Cr ×2 at 0.5000 0.5000 0.6676; neighbours 10 Mg at 3.04–3.19 Å, 2 Cd at 3.15 Å
Cd ×2 at 0.5000 0.0000 0.6668; neighbours 10 Mg at 3.05–3.17 Å, 2 Cr at 3.15 Å
Volume 348.6 Å³ per formula unit, formation energy 18 kcal/mol

TiH16C4N2Cl6
Space group Pnnm (No. 58), 58 atoms in the conventional cell
Cell: a = 7.225 Å, b = 14.017 Å, c = 6.946 Å
Ti ×2 at 0.0000 0.5000 0.5000; neighbours 6 Cl at 2.34 Å
H ×8 at 0.1339 0.5972 0.1176; neighbours 1 N at 1.02 Å
H ×8 at 0.4221 0.6817 0.1282; neighbours 1 C at 1.09 Å
H ×4 at 0.4384 0.5718 0.0000; neighbours 1 C at 1.08 Å
H ×4 at 0.9349 0.7189 0.0000; neighbours 1 C at 1.08 Å
H ×8 at 0.1271 0.7687 0.1275; neighbours 1 C at 1.09 Å
C ×4 at 0.3801 0.6431 0.0000; neighbours 3 H at 1.08 Å, 1 N at 1.48 Å
C ×4 at 0.0834 0.7299 0.0000; neighbours 3 H at 1.08 Å, 1 N at 1.48 Å
N ×4 at 0.1758 0.6357 0.0000; neighbours 2 H at 1.02 Å, 2 C at 1.48 Å
Cl ×8 at 0.1938 0.4381 0.7390; neighbours 1 Ti at 2.34 Å
Cl ×4 at 0.8302 0.3578 0.5000; neighbours 1 Ti at 2.34 Å
Volume 351.7 Å³ per formula unit, formation energy -412 kcal/mol

YbAu3
Space group P6_3/mmc (No. 194), 8 atoms in the conventional cell
Cell: a = 6.012 Å, c = 4.848 Å
Yb ×2 at 0.6667 0.3333 0.2500; neighbours 12 Au at 3.01 Å, 6 Yb at 4.23 Å
Au ×6 at 0.3231 0.1615 0.7500; neighbours 8 Au at 2.91–3.10 Å, 4 Yb at 3.01 Å
Volume 75.9 Å³ per formula unit, formation energy -47 kcal/mol
Same arrangement of atoms: Mg3Dy, ScFe3, NdLu3